Crystal structures (computed, ±0.05 eV/atom)

### Ag2H12C6N3Cl
Space group Pna2_1 (No. 33), 96 atoms in the conventional cell
Cell: a = 8.894 Å, b = 8.952 Å, c = 13.211 Å
Ag ×4 at 0.6341 0.4509 0.3635; neighbours 1 N at 2.17 Å, 1 Cl at 2.51 Å, 1 Ag at 2.71 Å
Ag ×4 at 0.0917 0.0679 0.7513; neighbours 2 C at 2.13–2.17 Å, 1 N at 2.28 Å, 1 Ag at 2.71 Å, 1 Cl at 2.79 Å
H ×4 at 0.2709 0.5106 0.6134; neighbours 1 C at 1.09 Å
H ×4 at 0.0438 0.5707 0.3889; neighbours 1 C at 1.09 Å
H ×4 at 0.5935 0.8604 0.0409; neighbours 1 C at 1.09 Å
H ×4 at 0.3714 0.9035 0.4570; neighbours 1 C at 1.09 Å
H ×4 at 0.0160 0.7355 0.4626; neighbours 1 C at 1.09 Å
H ×4 at 0.0765 0.3352 0.4703; neighbours 1 C at 1.09 Å
H ×4 at 0.7412 0.8127 0.5535; neighbours 1 C at 1.09 Å
H ×4 at 0.9594 0.4545 0.2049; neighbours 1 C at 1.09 Å
H ×4 at 0.3692 0.9205 0.6380; neighbours 1 C at 1.09 Å
H ×4 at 0.0121 0.7208 0.6438; neighbours 1 C at 1.09 Å
H ×4 at 0.2722 0.5230 0.4791; neighbours 1 C at 1.09 Å
H ×4 at 0.4204 0.8228 0.1047; neighbours 1 C at 1.09 Å
C ×4 at 0.7767 0.4326 0.0482; neighbours 3 H at 1.09 Å, 1 N at 1.49 Å
C ×4 at 0.5080 0.1167 0.9567; neighbours 3 H at 1.09 Å, 1 N at 1.49 Å
C ×4 at 0.5107 0.1015 0.1406; neighbours 3 H at 1.09 Å, 1 N at 1.49 Å
C ×4 at 0.0276 0.3771 0.5401; neighbours 3 H at 1.09 Å, 1 N at 1.49 Å
C ×4 at 0.8687 0.1657 0.7613; neighbours 1 N at 1.17 Å, 1 Ag at 2.17 Å
C ×4 at 0.6900 0.6339 0.8055; neighbours 1 N at 1.16 Å, 1 Ag at 2.13 Å
N ×4 at 0.2656 0.2556 0.7491; neighbours 1 C at 1.17 Å, 1 Ag at 2.28 Å
N ×4 at 0.7542 0.2471 0.3275; neighbours 1 C at 1.16 Å, 1 Ag at 2.17 Å
N ×4 at 0.4419 0.0405 0.0464; neighbours 4 C at 1.49 Å
Cl ×4 at 0.1056 0.9878 0.5477; neighbours 2 Ag at 2.51–2.79 Å
Volume 263.0 Å³ per formula unit, formation energy -0.071 eV/atom

### AgH14C3N6S3ClO
Space group P-1 (No. 2), 58 atoms in the conventional cell
Cell: a = 6.108 Å, b = 9.922 Å, c = 11.001 Å, α = 99.95 °, β = 91.96 °, γ = 102.63 °
Ag ×2 at 0.3769 0.4681 0.6131; neighbours 4 S at 2.52–2.78 Å
H ×2 at 0.8248 0.1585 0.5706; neighbours 1 N at 1.02 Å
H ×2 at 0.6800 0.2870 0.6266; neighbours 1 N at 1.01 Å
H ×2 at 0.7349 0.0351 0.3651; neighbours 1 N at 1.02 Å
H ×2 at 0.5111 0.0678 0.2802; neighbours 1 N at 1.01 Å
H ×2 at 0.9715 0.2642 0.8718; neighbours 1 N at 1.01 Å
H ×2 at 0.0838 0.4132 0.8113; neighbours 1 N at 1.01 Å
H ×2 at 0.1921 0.1209 0.9192; neighbours 1 N at 1.01 Å
H ×2 at 0.4741 0.1533 0.8873; neighbours 1 N at 1.01 Å
H ×2 at 0.0208 0.8493 0.9037; neighbours 1 N at 1.01 Å
H ×2 at 0.8391 0.7686 0.7729; neighbours 1 N at 1.01 Å
H ×2 at 0.3368 0.7759 0.9388; neighbours 1 N at 1.01 Å
H ×2 at 0.3949 0.6287 0.8448; neighbours 1 N at 1.01 Å
H ×2 at 0.9367 0.0380 0.7155; neighbours 1 O at 0.97 Å
H ×2 at 0.8904 0.9354 0.5929; neighbours 1 O at 0.97 Å
C ×2 at 0.5829 0.1877 0.4510; neighbours 2 N at 1.32 Å, 1 S at 1.74 Å
C ×2 at 0.3088 0.3019 0.8532; neighbours 2 N at 1.33 Å, 1 S at 1.72 Å
C ×2 at 0.1092 0.6850 0.7931; neighbours 2 N at 1.33 Å, 1 S at 1.71 Å
S ×2 at 0.3734 0.2764 0.4297; neighbours 1 C at 1.74 Å, 2 Ag at 2.52–2.78 Å
S ×2 at 0.5447 0.4099 0.8120; neighbours 1 C at 1.72 Å, 1 Ag at 2.59 Å
S ×2 at 0.0287 0.5577 0.6633; neighbours 1 C at 1.71 Å, 1 Ag at 2.52 Å
N ×2 at 0.7118 0.2164 0.5551; neighbours 2 H at 1.01 Å, 1 C at 1.32 Å
N ×2 at 0.6091 0.0869 0.3600; neighbours 2 H at 1.01 Å, 1 C at 1.33 Å
N ×2 at 0.1084 0.3329 0.8516; neighbours 2 H at 1.01 Å, 1 C at 1.33 Å
N ×2 at 0.3272 0.1846 0.8921; neighbours 2 H at 1.01 Å, 1 C at 1.33 Å
N ×2 at 0.9770 0.7726 0.8279; neighbours 2 H at 1.01 Å, 1 C at 1.33 Å
N ×2 at 0.2996 0.7006 0.8618; neighbours 2 H at 1.01 Å, 1 C at 1.33 Å
Cl ×2 at 0.2345 0.9547 0.1014
O ×2 at 0.9830 0.0268 0.6313; neighbours 2 H at 0.97 Å
Volume 319.5 Å³ per formula unit, formation energy -0.337 eV/atom

### Ag3CNCl2O10
Space group P2_1 (No. 4), 34 atoms in the conventional cell
Cell: a = 4.689 Å, b = 21.845 Å, c = 5.090 Å, β = 93.85 °
Ag ×2 at 0.1482 0.7617 0.0414; neighbours 1 C at 2.11 Å, 1 N at 2.19 Å, 2 O at 2.62 Å
Ag ×2 at 0.9561 0.8639 0.3185; neighbours 1 C at 2.20 Å, 2 O at 2.43–2.47 Å
Ag ×2 at 0.2099 0.6337 0.6301; neighbours 1 N at 2.33 Å, 4 O at 2.49–2.64 Å
C ×2 at 0.0807 0.7709 0.4450; neighbours 1 N at 1.17 Å, 2 Ag at 2.11–2.20 Å
N ×2 at 0.0963 0.7374 0.6240; neighbours 1 C at 1.17 Å, 2 Ag at 2.19–2.33 Å
Cl ×2 at 0.7044 0.6306 0.1289; neighbours 4 O at 1.43–1.45 Å
Cl ×2 at 0.5004 0.8865 0.8276; neighbours 4 O at 1.44 Å
O ×2 at 0.5621 0.5849 0.9658; neighbours 1 Cl at 1.43 Å, 1 Ag at 2.53 Å
O ×2 at 0.6591 0.6196 0.4041; neighbours 1 Cl at 1.45 Å, 1 Ag at 2.49 Å
O ×2 at 0.6013 0.6907 0.0530; neighbours 1 Cl at 1.44 Å, 1 Ag at 2.63 Å
O ×2 at 0.0100 0.6280 0.1003; neighbours 1 Cl at 1.45 Å, 1 Ag at 2.63 Å
O ×2 at 0.6559 0.9272 0.0064; neighbours 1 Cl at 1.44 Å, 1 Ag at 2.47 Å
O ×2 at 0.5847 0.8239 0.8893; neighbours 1 Cl at 1.45 Å, 1 Ag at 2.62 Å
O ×2 at 0.5588 0.9001 0.5582; neighbours 1 Cl at 1.45 Å, 1 Ag at 2.43 Å
O ×2 at 0.1971 0.8931 0.8520; neighbours 1 Cl at 1.44 Å
O ×2 at 0.0816 0.9881 0.3816; neighbours 1 O at 1.20 Å
O ×2 at 0.1094 0.5166 0.5293; neighbours 1 O at 1.20 Å, 1 Ag at 2.64 Å
Volume 260.1 Å³ per formula unit, formation energy 0.056 eV/atom

### Ag2CNSClO4
Space group C2/c (No. 15), 80 atoms in the conventional cell
Cell: a = 15.102 Å, b = 4.712 Å, c = 18.168 Å, β = 109.83 °
Ag ×8 at 0.3639 0.2211 0.8666; neighbours 1 N at 2.49 Å, 2 S at 2.56–2.62 Å, 2 O at 2.58–2.61 Å
Ag ×4 at 0.2500 0.7500 0.5000; neighbours 2 N at 2.24 Å, 2 O at 2.64 Å
Ag ×4 at 0.0000 0.2023 0.7500; neighbours 2 S at 2.51 Å, 2 O at 2.67 Å
C ×8 at 0.9709 0.7621 0.0658; neighbours 1 N at 1.17 Å, 1 S at 1.67 Å
S ×8 at 0.9304 0.2290 0.8569; neighbours 1 C at 1.67 Å, 3 Ag at 2.51–2.62 Å
N ×8 at 0.9024 0.7548 0.0110; neighbours 1 C at 1.17 Å, 2 Ag at 2.24–2.49 Å
Cl ×8 at 0.3189 0.1817 0.6572; neighbours 4 O at 1.44–1.46 Å
O ×8 at 0.2395 0.7793 0.9189; neighbours 1 Cl at 1.44 Å, 1 Ag at 2.64 Å
O ×8 at 0.9164 0.2560 0.1701; neighbours 1 Cl at 1.44 Å, 1 Ag at 2.67 Å
O ×8 at 0.3080 0.8752 0.6605; neighbours 1 Cl at 1.46 Å, 1 Ag at 2.58 Å
O ×8 at 0.7104 0.6860 0.2835; neighbours 1 Cl at 1.44 Å, 1 Ag at 2.61 Å
Volume 152.0 Å³ per formula unit, formation energy 0.036 eV/atom